Crystal structure (computed, ±1.2 kcal/mol per atom)

Tm2Fe15Si2
Space group P6_3/mmc (No. 194), 38 atoms in the conventional cell
Cell: a = 8.361 Å, c = 8.336 Å
Tm ×2 at 0.0000 0.0000 0.7500
Tm ×2 at 0.3333 0.6667 0.2500
Fe ×6 at 0.5000 0.5000 0.0000
Fe ×12 at 0.3303 0.3593 0.7500
Fe ×12 at 0.1667 0.8333 0.0114
Si ×4 at 0.3333 0.6667 0.8976
Volume 252.3 Å³ per formula unit, formation energy -20 kcal/mol
Same arrangement of atoms: Tm2Fe15Ga2, Dy2Nb2Fe15